Crystal structure (computed, machine-learned potential, ±0.03 eV/atom)

KCSbPO7
Space group P-1 (No. 2), 22 atoms in the conventional cell
Cell: a = 4.737 Å, b = 6.389 Å, c = 10.129 Å, α = 92.93 °, β = 99.51 °, γ = 97.57 °
K ×2 at 0.3758 0.2573 0.3430
Sb ×2 at 0.8270 0.7486 0.1558
P ×2 at 0.7556 0.2422 0.0752
C ×2 at 0.9861 0.7491 0.4108
O ×2 at 0.9143 0.2409 0.4692
O ×2 at 0.1429 0.8166 0.3187
O ×2 at 0.7183 0.6740 0.3569
O ×2 at 0.9442 0.4465 0.1427
O ×2 at 0.8087 0.0717 0.1746
O ×2 at 0.1619 0.8223 0.0601
O ×2 at 0.4365 0.2722 0.0519
Volume 149.4 Å³ per formula unit, formation energy -1.871 eV/atom